Relaxed crystal structures (computed, ±1.2 kcal/mol per atom)

Na3CaAl3Si3SO16
Space group P1 (No. 1), 54 atoms in the conventional cell
Cell: a = 7.749 Å, b = 7.760 Å, c = 12.729 Å, α = 90.36 °, β = 90.26 °, γ = 109.61 °
Na ×1 at 0.1641 0.1686 0.1630
Na ×1 at 0.7826 0.7792 0.7713
Na ×1 at 0.2460 0.2491 0.7685
Na ×1 at 0.1210 0.4904 0.5028
Na ×1 at 0.9996 0.6131 0.9978
Na ×1 at 0.6201 0.0011 0.9985
Ca ×1 at 0.6395 0.6396 0.3154
Ca ×1 at 0.4920 0.1253 0.5064
Al ×1 at 0.6136 0.3591 0.1303
Al ×1 at 0.3580 0.6138 0.1301
Al ×1 at 0.0998 0.8528 0.3656
Al ×1 at 0.5079 0.0111 0.7497
Al ×1 at 0.8539 0.1026 0.3657
Al ×1 at 0.0121 0.5108 0.7477
Si ×1 at 0.9920 0.4772 0.2508
Si ×1 at 0.1301 0.8858 0.6160
Si ×1 at 0.4751 0.9922 0.2503
Si ×1 at 0.8850 0.1345 0.6163
Si ×1 at 0.6394 0.3906 0.8810
Si ×1 at 0.3908 0.6397 0.8810
S ×1 at 0.5210 0.5199 0.5351
S ×1 at 0.9894 0.9827 0.9685
O ×1 at 0.5431 0.1249 0.1517
O ×1 at 0.9877 0.2758 0.2859
O ×1 at 0.7891 0.4776 0.2183
O ×1 at 0.3664 0.3570 0.5688
O ×1 at 0.6357 0.4450 0.4649
O ×1 at 0.0584 0.6196 0.3486
O ×1 at 0.4446 0.4454 0.1694
O ×1 at 0.0618 0.6764 0.6499
O ×1 at 0.5053 0.8176 0.8151
O ×1 at 0.6703 0.0654 0.6482
O ×1 at 0.1888 0.9105 0.4935
O ×1 at 0.1237 0.5405 0.1507
O ×1 at 0.4495 0.6353 0.4666
O ×1 at 0.3162 0.0074 0.6759
O ×1 at 0.8196 0.8202 0.9676
O ×1 at 0.0452 0.0229 0.8582
O ×1 at 0.1328 0.9405 0.0291
O ×1 at 0.5528 0.1814 0.8430
O ×1 at 0.4756 0.7901 0.2186
O ×1 at 0.9681 0.9710 0.6378
O ×1 at 0.8969 0.8987 0.3454
O ×1 at 0.6157 0.0579 0.3507
O ×1 at 0.6912 0.3978 0.0032
O ×1 at 0.9510 0.1380 0.0185
O ×1 at 0.8932 0.1863 0.4942
O ×1 at 0.2775 0.9938 0.2893
O ×1 at 0.6243 0.6207 0.6228
O ×1 at 0.0030 0.3113 0.6822
O ×1 at 0.4805 0.4806 0.8587
O ×1 at 0.1819 0.5553 0.8424
O ×1 at 0.8179 0.5039 0.8156
O ×1 at 0.3996 0.6924 0.0032
Volume 360.5 Å³ per formula unit, formation energy -1855 kcal/mol

YbNiAl
Space group P-62m (No. 189), 9 atoms in the conventional cell
Cell: a = 6.838 Å, c = 3.888 Å
Yb ×3 at 0.4169 0.0000 0.0000
Al ×3 at 0.7627 0.0000 0.5000
Ni ×2 at 0.3333 0.6667 0.5000
Ni ×1 at 0.0000 0.0000 0.0000
Volume 52.5 Å³ per formula unit, formation energy -30 kcal/mol
Same arrangement of atoms: TmMnGe, MgCePd, MgDyAg, HoNiSn

Ba3MoN4
Space group Pbca (No. 61), 64 atoms in the conventional cell
Cell: a = 10.302 Å, b = 12.020 Å, c = 10.852 Å
Ba ×8 at 0.0287 0.6042 0.3736
Ba ×8 at 0.6943 0.6167 0.7200
Ba ×8 at 0.3709 0.6462 0.4731
Mo ×8 at 0.1945 0.6131 0.0974
N ×8 at 0.2858 0.6755 0.2301
N ×8 at 0.3089 0.9645 0.4945
N ×8 at 0.1180 0.7209 0.9986
N ×8 at 0.0683 0.5127 0.1527
Volume 168.0 Å³ per formula unit, formation energy -172 kcal/mol

Li2Fe2P3O12
Space group Pc (No. 7), 76 atoms in the conventional cell
Cell: a = 8.406 Å, b = 8.572 Å, c = 14.496 Å, β = 125.42 °
Li ×2 at 0.5192 0.5346 0.8173
Li ×2 at 0.9072 0.4743 0.1796
Li ×2 at 0.4748 0.0262 0.6851
Li ×2 at 0.1000 0.9545 0.3277
Fe ×2 at 0.1321 0.2861 0.3881
Fe ×2 at 0.3648 0.7158 0.6133
Fe ×2 at 0.6378 0.2122 0.8871
Fe ×2 at 0.8683 0.7859 0.1139
P ×2 at 0.0434 0.0073 0.5023
P ×2 at 0.9602 0.4952 0.9954
P ×2 at 0.4505 0.8604 0.8541
P ×2 at 0.7628 0.1420 0.1537
P ×2 at 0.2568 0.6327 0.3576
P ×2 at 0.5367 0.3586 0.6458
O ×2 at 0.1169 0.6254 0.5553
O ×2 at 0.9733 0.4052 0.4086
O ×2 at 0.4046 0.3509 0.8298
O ×2 at 0.7033 0.6286 0.1332
O ×2 at 0.0253 0.1091 0.4051
O ×2 at 0.2415 0.9272 0.5612
O ×2 at 0.6319 0.8176 0.9684
O ×2 at 0.6920 0.1896 0.0353
O ×2 at 0.4660 0.0241 0.8181
O ×2 at 0.8508 0.9786 0.1848
O ×2 at 0.4160 0.7399 0.7672
O ×2 at 0.9247 0.2668 0.2305
O ×2 at 0.5717 0.2290 0.7271
O ×2 at 0.0812 0.7395 0.2826
O ×2 at 0.1867 0.4580 0.3286
O ×2 at 0.5028 0.5142 0.6812
O ×2 at 0.3488 0.6652 0.4804
O ×2 at 0.3415 0.3046 0.5309
O ×2 at 0.7592 0.4217 0.9166
O ×2 at 0.9602 0.5929 0.0829
O ×2 at 0.2694 0.1342 0.3589
O ×2 at 0.6040 0.8479 0.6733
O ×2 at 0.8747 0.1032 0.9326
O ×2 at 0.0389 0.8941 0.0863
Volume 212.8 Å³ per formula unit, formation energy -984 kcal/mol

BaNdInO4
Space group P2_1/c (No. 14), 28 atoms in the conventional cell
Cell: a = 9.052 Å, b = 6.031 Å, c = 8.233 Å, β = 103.51 °
Ba ×4 at 0.8521 0.2489 0.9692
Nd ×4 at 0.5469 0.7529 0.8938
In ×4 at 0.1679 0.2437 0.7937
O ×4 at 0.8155 0.6924 0.9519
O ×4 at 0.0140 0.5130 0.7281
O ×4 at 0.6121 0.9524 0.6693
O ×4 at 0.3488 0.9889 0.8767
Volume 109.2 Å³ per formula unit, formation energy -469 kcal/mol

MgMoH2O5
Space group P-1 (No. 2), 18 atoms in the conventional cell
Cell: a = 5.632 Å, b = 5.816 Å, c = 6.868 Å, α = 100.88 °, β = 95.06 °, γ = 106.29 °
Mg ×2 at 0.6411 0.7080 0.1929
Mo ×2 at 0.7434 0.8781 0.7481
H ×2 at 0.0759 0.5919 0.1898
H ×2 at 0.8683 0.3519 0.1941
O ×2 at 0.3780 0.3622 0.1236
O ×2 at 0.3589 0.8665 0.1681
O ×2 at 0.3629 0.2331 0.5061
O ×2 at 0.9251 0.0292 0.2101
O ×2 at 0.0920 0.4710 0.7801
Volume 104.8 Å³ per formula unit, formation energy -417 kcal/mol

* * *

Relaxed crystal structures (±0.05 eV/atom)

### NaLaZrTiO6
Space group F-43m (No. 216), 40 atoms in the conventional cell
Cell: a = 7.949 Å
Na ×4 at 0.5000 0.5000 0.5000
La ×4 at 0.0000 0.0000 0.0000
Zr ×4 at 0.2500 0.7500 0.7500
Ti ×4 at 0.2500 0.2500 0.7500
O ×24 at 0.2500 0.4925 0.7500
Volume 125.6 Å³ per formula unit, formation energy -3.335 eV/atom
Same arrangement of atoms: NaEuDyWO6, KCeHfSnO6, KNdEuWO6, BaSmEuMnO6

### SrTbEuWO6
Space group F-43m (No. 216), 40 atoms in the conventional cell
Cell: a = 8.291 Å
Sr ×4 at 0.5000 0.5000 0.5000
Tb ×4 at 0.7500 0.7500 0.7500
Eu ×4 at 0.0000 0.0000 0.0000
W ×4 at 0.2500 0.7500 0.7500
O ×24 at 0.2500 0.7500 0.9849
Volume 142.5 Å³ per formula unit, formation energy -3.031 eV/atom
Same arrangement of atoms: NdEuZrTiO6, KNdFeSnO6, EuTiSnNbO6, NaCaHfWO6

### Li2H4B4O9
Space group P-1 (No. 2), 152 atoms in the conventional cell
Cell: a = 8.409 Å, b = 11.983 Å, c = 13.615 Å, α = 73.34 °, β = 87.32 °, γ = 86.23 °
Li: neighbours 4 to 6 O at 1.91–2.35 Å
B: neighbours 3 to 4 O at 1.35–1.51 Å
H: neighbours 1 O at 0.96–0.99 Å
O: neighbours 0 to 2 B at 1.35–1.51 Å, 0 to 2 Li at 1.91–2.35 Å, 0 to 2 H at 0.96–0.99 Å
Volume 163.9 Å³ per formula unit, formation energy -2.221 eV/atom

### CuSmO3
Space group Pm-3m (No. 221), 5 atoms in the conventional cell
Cell: a = 3.764 Å
Sm ×1 at 0.0000 0.0000 0.0000
Cu ×1 at 0.5000 0.5000 0.5000
O ×3 at 0.0000 0.5000 0.5000
Volume 53.3 Å³ per formula unit, formation energy -2.105 eV/atom
Same arrangement of atoms: CeAlO3, NiAcO3, NdReO3, TlSrO3